Relaxed crystal structure (computed, ±1.2 kcal/mol per atom)

### NbGeAs
Space group P4/nmm (No. 129), 6 atoms in the conventional cell, origin choice 2
Cell: a = 3.566 Å, c = 7.897 Å
Nb ×2 at 0.7500 0.7500 0.7387; neighbours 5 As at 2.72–2.75 Å, 4 Ge at 2.73 Å, 4 Nb at 3.57 Å
Ge ×2 at 0.7500 0.2500 0.0000; neighbours 4 Ge at 2.52 Å, 4 Nb at 2.73 Å
As ×2 at 0.7500 0.7500 0.3906; neighbours 5 Nb at 2.72–2.75 Å
Volume 50.2 Å³ per formula unit, formation energy -38 kcal/mol